# Crystal structures (calculated, machine-learned potential, ±1.2 kcal/mol per atom)

### Li8La4TiNb7O28
Space group Cm (No. 8), 96 atoms in the conventional cell
Cell: a = 7.869 Å, b = 7.880 Å, c = 18.055 Å, β = 90.00 °
Li ×2 at 0.0042 0.0000 0.7603
Li ×4 at 0.2489 0.7550 0.7424
Li ×2 at 0.0009 0.0000 0.2370
Li ×4 at 0.2501 0.7506 0.2529
Li ×2 at 0.4893 0.0000 0.7325
Li ×2 at 0.4985 0.0000 0.2657
La ×2 at 0.2430 0.0000 0.9991
La ×4 at 0.4994 0.7572 0.5049
La ×2 at 0.7574 0.0000 0.9991
Ti ×2 at 0.2479 0.0000 0.6160
Nb ×2 at 0.2480 0.0000 0.3868
Nb ×4 at 0.5003 0.7518 0.8821
Nb ×4 at 0.5003 0.7518 0.1161
Nb ×2 at 0.7515 0.0000 0.6174
Nb ×2 at 0.7522 0.0000 0.3854
O ×2 at 0.0013 0.0000 0.8796
O ×4 at 0.7503 0.2496 0.9028
O ×2 at 0.9996 0.0000 0.5863
O ×4 at 0.2503 0.7500 0.5994
O ×2 at 0.9997 0.0000 0.4177
O ×4 at 0.7501 0.2495 0.4029
O ×2 at 0.0004 0.0000 0.1203
O ×4 at 0.2503 0.7500 0.0968
O ×4 at 0.5003 0.7026 0.9998
O ×2 at 0.2296 0.0000 0.7152
O ×2 at 0.2260 0.0000 0.2839
O ×4 at 0.5000 0.7732 0.7807
O ×4 at 0.5002 0.7744 0.2181
O ×2 at 0.2955 0.0000 0.5005
O ×2 at 0.4999 0.0000 0.9153
O ×2 at 0.5003 0.0000 0.6179
O ×2 at 0.5003 0.0000 0.0833
O ×2 at 0.5005 0.0000 0.3804
O ×2 at 0.7052 0.0000 0.5004
O ×2 at 0.7732 0.0000 0.7189
O ×2 at 0.7751 0.0000 0.2830
Volume 559.8 Å³ per formula unit, formation energy -3345 kcal/mol

### Li5La4TiNb7O28
Space group P1 (No. 1), 45 atoms in the conventional cell
Cell: a = 5.495 Å, b = 5.501 Å, c = 18.881 Å, α = 89.74 °, β = 89.84 °, γ = 90.00 °
Li ×1 at 0.0377 0.0145 0.7529
Li ×1 at 0.9735 0.9657 0.2453
Li ×1 at 0.9958 0.5059 0.7401
Li ×1 at 0.4819 0.5304 0.7292
Li ×1 at 0.4842 0.5193 0.2685
La ×1 at 0.2431 0.7605 0.9993
La ×1 at 0.7392 0.7395 0.5055
La ×1 at 0.2529 0.2557 0.5056
La ×1 at 0.7598 0.2438 0.9997
Ti ×1 at 0.2390 0.7504 0.6154
Nb ×1 at 0.2443 0.7542 0.3870
Nb ×1 at 0.7524 0.7509 0.8805
Nb ×1 at 0.7465 0.7455 0.1174
Nb ×1 at 0.2569 0.2580 0.8815
Nb ×1 at 0.2546 0.2535 0.1187
Nb ×1 at 0.7440 0.2428 0.6178
Nb ×1 at 0.7516 0.2463 0.3849
O ×1 at 0.0146 0.9927 0.8766
O ×1 at 0.5108 0.0082 0.8997
O ×1 at 0.9978 0.9957 0.5852
O ×1 at 0.4979 0.9932 0.5981
O ×1 at 0.9970 0.9966 0.4208
O ×1 at 0.4971 0.0016 0.4086
O ×1 at 0.0008 0.9993 0.1186
O ×1 at 0.5008 0.9999 0.0933
O ×1 at 0.7991 0.8056 0.9971
O ×1 at 0.2039 0.7596 0.7077
O ×1 at 0.2129 0.7823 0.2935
O ×1 at 0.7327 0.6891 0.7886
O ×1 at 0.7136 0.7096 0.2092
O ×1 at 0.3001 0.6979 0.5019
O ×1 at 0.5002 0.5058 0.9160
O ×1 at 0.9989 0.4970 0.9069
O ×1 at 0.9975 0.4961 0.5951
O ×1 at 0.4968 0.4947 0.6210
O ×1 at 0.0017 0.5002 0.0911
O ×1 at 0.5018 0.5005 0.0807
O ×1 at 0.0018 0.4954 0.4094
O ×1 at 0.5042 0.5033 0.3800
O ×1 at 0.6979 0.2946 0.5028
O ×1 at 0.2639 0.3133 0.7884
O ×1 at 0.2959 0.2993 0.2088
O ×1 at 0.8056 0.2302 0.7120
O ×1 at 0.7913 0.2050 0.2930
O ×1 at 0.2062 0.1966 0.9964
Volume 570.7 Å³ per formula unit, formation energy -3211 kcal/mol

### Li3La5Ti6Nb2O26
Space group P2/c (No. 13), 84 atoms in the conventional cell
Cell: a = 17.546 Å, b = 5.441 Å, c = 10.892 Å, β = 98.67 °
Li ×4 at 1.0000 0.7541 0.0141
Li ×2 at 0.0000 0.2238 0.2500
La ×4 at 0.7270 0.5005 0.0562
La ×4 at 0.2726 1.0000 0.1973
La ×2 at 0.5000 0.9870 0.2500
Ti ×4 at 0.3903 0.4960 0.2248
Ti ×4 at 0.6104 0.9956 0.0273
Ti ×4 at 0.8524 0.0014 0.0844
Nb ×4 at 0.1471 0.4988 0.1646
O ×4 at 0.3821 0.7664 0.1024
O ×4 at 0.1765 0.7471 0.0464
O ×4 at 0.1684 0.7493 0.2947
O ×4 at 0.3845 0.7447 0.3447
O ×4 at 0.2775 0.4919 0.2087
O ×4 at 0.0438 0.4777 0.1233
O ×4 at 0.3769 0.2542 0.0912
O ×2 at 0.5000 0.5089 0.2500
O ×2 at 0.5000 0.0000 0.0000
O ×4 at 0.1782 0.2485 0.0446
O ×4 at 0.3918 0.2199 0.3325
O ×4 at 0.8346 0.2478 0.2073
O ×4 at 0.7211 0.0193 0.0680
O ×4 at 0.9518 0.0179 0.0978
Volume 514.0 Å³ per formula unit, formation energy -3241 kcal/mol

### Li4La5Ti6Nb2O26
Space group Cmmm (No. 65), 86 atoms in the conventional cell
Cell: a = 5.471 Å, b = 33.764 Å, c = 5.477 Å
Li ×8 at 0.7500 0.7500 0.7590
La ×2 at 0.0000 0.0000 0.0000
La ×4 at 0.5000 0.6159 0.0000
La ×4 at 0.5000 0.8854 0.5000
Ti ×4 at 0.5000 0.9436 0.0000
Ti ×4 at 0.5000 0.8222 0.0000
Ti ×4 at 0.5000 0.5559 0.5000
Nb ×4 at 0.5000 0.6781 0.5000
O ×4 at 0.5000 0.8860 0.0000
O ×4 at 0.5000 0.7692 0.0000
O ×16 at 0.2594 0.5597 0.7585
O ×16 at 0.2490 0.6676 0.7500
O ×2 at 0.0000 0.5000 0.0000
O ×2 at 0.5000 0.5000 0.5000
O ×4 at 0.5000 0.7328 0.5000
O ×4 at 0.5000 0.6141 0.5000
Volume 505.9 Å³ per formula unit, formation energy -3280 kcal/mol

### LiNi3La4WO12
Space group P1 (No. 1), 21 atoms in the conventional cell
Cell: a = 5.439 Å, b = 5.998 Å, c = 7.845 Å, α = 88.49 °, β = 89.48 °, γ = 87.64 °
Li ×1 at 0.3674 0.7692 0.6273
La ×1 at 0.5386 0.1117 0.7446
La ×1 at 0.0271 0.4254 0.2609
La ×1 at 0.5046 0.9512 0.2600
La ×1 at 0.9560 0.5860 0.7266
Ni ×1 at 0.0161 0.0053 0.9926
Ni ×1 at 0.5037 0.4809 0.4749
Ni ×1 at 0.0042 0.0083 0.4930
W ×1 at 0.4980 0.5229 0.9984
O ×1 at 0.1250 0.9620 0.7452
O ×1 at 0.6011 0.5413 0.2346
O ×1 at 0.3167 0.2006 0.4510
O ×1 at 0.6907 0.7992 0.9427
O ×1 at 0.1973 0.6941 0.4454
O ×1 at 0.7905 0.3327 0.9483
O ×1 at 0.9198 0.0421 0.2371
O ×1 at 0.4103 0.5003 0.7483
O ×1 at 0.6825 0.8205 0.5454
O ×1 at 0.3232 0.2358 0.0434
O ×1 at 0.8131 0.3103 0.5410
O ×1 at 0.2140 0.7002 0.0393
Volume 255.6 Å³ per formula unit, formation energy -1270 kcal/mol

### LiNi3La4WO12
Space group P1 (No. 1), 21 atoms in the conventional cell
Cell: a = 5.461 Å, b = 6.145 Å, c = 7.743 Å, α = 89.92 °, β = 89.47 °, γ = 88.84 °
Li ×1 at 0.0916 0.7576 0.1045
La ×1 at 0.5336 0.9115 0.2662
La ×1 at 0.0151 0.5811 0.7264
La ×1 at 0.4706 0.0521 0.7283
La ×1 at 0.9757 0.3732 0.2795
Ni ×1 at 0.9830 0.0822 0.9660
Ni ×1 at 0.4919 0.4868 0.4955
Ni ×1 at 0.9970 0.9784 0.4960
W ×1 at 0.5013 0.4798 0.9948
O ×1 at 0.0880 0.0063 0.2268
O ×1 at 0.5959 0.4496 0.7577
O ×1 at 0.3086 0.7893 0.5392
O ×1 at 0.6500 0.2088 0.0592
O ×1 at 0.1921 0.2918 0.5453
O ×1 at 0.7961 0.6279 0.0513
O ×1 at 0.8954 0.9585 0.7483
O ×1 at 0.3795 0.5349 0.2309
O ×1 at 0.6813 0.1778 0.4530
O ×1 at 0.3404 0.7537 0.9371
O ×1 at 0.8017 0.6743 0.4483
O ×1 at 0.2112 0.3245 0.9455
Volume 259.8 Å³ per formula unit, formation energy -1281 kcal/mol

### Li2La3Ni2Sn7
Space group Cmmm (No. 65), 28 atoms in the conventional cell
Cell: a = 5.148 Å, b = 27.417 Å, c = 4.465 Å
Li ×4 at 0.5000 0.3245 0.0000
La ×2 at 0.0000 0.0000 0.5000
La ×4 at 0.5000 0.1876 0.0000
Ni ×4 at 0.5000 0.3710 0.5000
Sn ×4 at 0.5000 0.0918 0.5000
Sn ×4 at 0.5000 0.2770 0.5000
Sn ×2 at 0.0000 0.5000 0.0000
Sn ×4 at 0.5000 0.4163 0.0000
Volume 315.1 Å³ per formula unit, formation energy -141 kcal/mol

### LiLaO2
Space group P2_1/c (No. 14), 16 atoms in the conventional cell
Cell: a = 6.696 Å, b = 6.097 Å, c = 7.004 Å, β = 121.45 °
Li ×4 at 0.3203 0.1732 0.6114
La ×4 at 0.2201 0.8568 0.9576
O ×4 at 0.0383 0.2009 0.8972
O ×4 at 0.4449 0.9020 0.7657
Volume 61.0 Å³ per formula unit, formation energy -282 kcal/mol